Relaxed crystal structure (calculated, machine-learned potential, ±0.05 eV per atom)

### TmPdGe
Space group Imm2 (No. 44), 36 atoms in the conventional cell
Cell: a = 4.328 Å, b = 20.488 Å, c = 7.490 Å
Tm ×2 at 0.5000 0.0000 0.9678; neighbours 6 Ge at 3.04–3.14 Å, 6 Pd at 3.06–3.07 Å, 6 Tm at 3.47–4.33 Å
Tm ×4 at 0.0000 0.8332 0.4657; neighbours 6 Pd at 2.90–3.15 Å, 6 Ge at 2.98–3.20 Å, 6 Tm at 3.45–4.33 Å
Tm ×2 at 0.5000 0.5000 0.0478; neighbours 6 Ge at 2.94–2.96 Å, 6 Pd at 3.15–3.18 Å, 6 Tm at 3.47–4.33 Å
Tm ×4 at 0.0000 0.6670 0.5419; neighbours 6 Pd at 2.99–3.07 Å, 6 Ge at 3.02–3.17 Å, 6 Tm at 3.45–4.33 Å
Ge ×4 at 0.0000 0.9060 0.8443; neighbours 4 Pd at 2.52–2.84 Å, 6 Tm at 2.94–3.20 Å
Ge ×4 at 0.0000 0.7362 0.1627; neighbours 4 Pd at 2.51–2.70 Å, 6 Tm at 2.98–3.17 Å
Ge ×4 at 0.0000 0.5656 0.8472; neighbours 3 Pd at 2.52–2.57 Å, 1 Ge at 2.69 Å, 6 Tm at 2.96–3.14 Å
Pd ×4 at 0.0000 0.9275 0.1764; neighbours 3 Ge at 2.52 Å, 6 Tm at 2.90–3.15 Å, 1 Pd at 2.97 Å
Pd ×4 at 0.0000 0.7673 0.8334; neighbours 4 Ge at 2.51–2.84 Å, 6 Tm at 2.99–3.15 Å
Pd ×4 at 0.0000 0.6044 0.1732; neighbours 4 Ge at 2.52–2.70 Å, 6 Tm at 2.96–3.18 Å
Volume 55.3 Å³ per formula unit, formation energy -3.23 eV per formula unit